# Relaxed crystal structures (calculated, ±0.05 eV per atom)

### Na2S2O7
Space group P-1 (No. 2), 22 atoms in the conventional cell
Cell: a = 6.716 Å, b = 6.772 Å, c = 6.797 Å, α = 83.77 °, β = 63.14 °, γ = 83.59 °
Na ×2 at 0.7715 0.8638 0.1787; neighbours 7 O at 2.36–2.93 Å
Na ×2 at 0.3846 0.3352 0.2431; neighbours 7 O at 2.30–2.94 Å
S ×2 at 0.2663 0.8414 0.2526; neighbours 4 O at 1.44–1.61 Å
S ×2 at 0.1398 0.6410 0.6872; neighbours 4 O at 1.44–1.65 Å
O ×2 at 0.2344 0.4470 0.6073; neighbours 1 S at 1.44 Å, 2 Na at 2.39–2.42 Å
O ×2 at 0.7093 0.2407 0.2880; neighbours 1 S at 1.44 Å, 2 Na at 2.35–2.67 Å
O ×2 at 0.9164 0.6428 0.8642; neighbours 1 S at 1.44 Å, 2 Na at 2.43–2.50 Å
O ×2 at 0.0841 0.7611 0.4912; neighbours 2 S at 1.61–1.65 Å, 1 Na at 2.94 Å
O ×2 at 0.3825 0.9902 0.2890; neighbours 1 S at 1.45 Å, 2 Na at 2.32–2.45 Å
O ×2 at 0.5841 0.3282 0.8484; neighbours 1 S at 1.45 Å, 3 Na at 2.30–2.93 Å
O ×2 at 0.8763 0.0819 0.8484; neighbours 1 S at 1.44 Å, 2 Na at 2.36–2.41 Å
Volume 136.7 Å³ per formula unit, formation energy -20.41 eV per formula unit

### Er3Ag2Pb4
Space group Cm (No. 8), 36 atoms in the conventional cell
Cell: a = 8.260 Å, b = 4.777 Å, c = 23.329 Å, β = 90.10 °
Er ×2 at 0.9996 0.0000 0.7640; neighbours 6 Pb at 3.14–3.95 Å, 6 Ag at 3.19 Å, 2 Er at 3.25–4.31 Å
Er ×2 at 0.0001 0.0000 0.4235; neighbours 9 Pb at 3.13–3.92 Å, 3 Ag at 3.51 Å, 2 Er at 3.63–4.22 Å
Er ×2 at 0.4998 0.5000 0.0868; neighbours 9 Pb at 3.14–3.95 Å, 3 Ag at 3.52 Å, 2 Er at 3.64–4.29 Å
Er ×2 at 0.0000 0.0000 0.9031; neighbours 6 Pb at 3.12–3.92 Å, 6 Ag at 3.20 Å, 2 Er at 3.25–4.29 Å
Er ×2 at 0.0002 0.0000 0.5792; neighbours 3 Ag at 3.11 Å, 9 Pb at 3.13–3.94 Å, 2 Er at 3.63–4.31 Å
Er ×2 at 0.0000 0.0000 0.2428; neighbours 9 Pb at 3.10–3.87 Å, 3 Ag at 3.11 Å, 2 Er at 3.64–4.22 Å
Ag ×2 at 0.3330 0.0000 0.8333; neighbours 3 Ag at 2.76 Å, 1 Pb at 3.12 Å, 6 Er at 3.19 Å
Ag ×2 at 0.3335 0.0000 0.5170; neighbours 3 Pb at 2.83 Å, 6 Er at 3.11–3.52 Å
Ag ×2 at 0.3331 0.0000 0.1809; neighbours 3 Pb at 2.83 Å, 6 Er at 3.11–3.53 Å
Ag ×2 at 0.6666 0.0000 0.8333; neighbours 3 Ag at 2.76 Å, 1 Pb at 3.09 Å, 6 Er at 3.19 Å
Pb ×2 at 0.6669 0.0000 0.4894; neighbours 3 Ag at 2.83 Å, 6 Er at 3.15–3.46 Å, 1 Pb at 3.58 Å
Pb ×2 at 0.6666 0.0000 0.1526; neighbours 3 Ag at 2.83 Å, 6 Er at 3.15–3.47 Å, 1 Pb at 3.53 Å
Pb ×2 at 0.6667 0.0000 0.9659; neighbours 3 Pb at 3.05 Å, 1 Ag at 3.09 Å, 6 Er at 3.12–3.95 Å
Pb ×2 at 0.6667 0.0000 0.6429; neighbours 4 Pb at 3.06–3.58 Å, 6 Er at 3.13–3.95 Å
Pb ×2 at 0.6668 0.0000 0.3039; neighbours 4 Pb at 3.04–3.53 Å, 6 Er at 3.10–3.92 Å
Pb ×2 at 0.3330 0.0000 0.6998; neighbours 3 Pb at 3.06 Å, 1 Ag at 3.12 Å, 6 Er at 3.14–3.94 Å
Pb ×2 at 0.3333 0.0000 0.3594; neighbours 3 Pb at 3.04 Å, 6 Er at 3.13–3.87 Å
Pb ×2 at 0.3331 0.0000 0.0221; neighbours 3 Pb at 3.05 Å, 6 Er at 3.14–3.92 Å
Volume 230.1 Å³ per formula unit, formation energy -2.47 eV per formula unit